## Crystal structure (computed, from a machine-learned potential, ±5 kJ/mol per atom)

### TaRu
Space group P4/mmm (No. 123), 2 atoms in the conventional cell
Cell: a = 3.034 Å, c = 3.385 Å
Ta ×1 at 0.5000 0.5000 0.5000; neighbours 8 Ru at 2.73 Å, 6 Ta at 3.03–3.39 Å
Ru ×1 at 0.0000 0.0000 0.0000; neighbours 8 Ta at 2.73 Å, 6 Ru at 3.03–3.39 Å
Volume 31.2 Å³ per formula unit, formation energy -67 kJ/mol